Crystal structures (computed, from a machine-learned potential, ±5 kJ/mol per atom)

### BaSiC
Space group I4mm (No. 107), 6 atoms in the conventional cell
Cell: a = 4.742 Å, c = 7.958 Å
Ba ×2 at 0.0000 0.0000 0.0069; neighbours 5 C at 2.89–3.52 Å, 5 Si at 3.36–3.41 Å, 12 Ba at 4.74–5.20 Å
Si ×2 at 0.5000 0.5000 0.0844; neighbours 1 C at 1.70 Å, 5 Ba at 3.36–3.41 Å
C ×2 at 0.0000 0.0000 0.3707; neighbours 1 Si at 1.70 Å, 5 Ba at 2.89–3.52 Å
Volume 89.5 Å³ per formula unit, formation energy 132 kJ/mol

### Ba3Ca
Space group P6_3/mmc (No. 194), 8 atoms in the conventional cell
Cell: a = 8.639 Å, c = 7.095 Å
Ba ×6 at 0.3368 0.1684 0.7500; neighbours 8 Ba at 4.28–4.36 Å, 4 Ca at 4.32 Å
Ca ×2 at 0.6667 0.3333 0.2500; neighbours 12 Ba at 4.32 Å
Volume 229.3 Å³ per formula unit, formation energy 10 kJ/mol

### BaCa3
Space group P6_3/mmc (No. 194), 8 atoms in the conventional cell
Cell: a = 8.141 Å, c = 6.652 Å
Ba ×2 at 0.6667 0.3333 0.2500; neighbours 12 Ca at 4.07–4.10 Å
Ca ×6 at 0.3264 0.1632 0.7500; neighbours 8 Ca at 3.99–4.16 Å, 4 Ba at 4.07–4.10 Å
Volume 190.9 Å³ per formula unit, formation energy 6 kJ/mol


Crystal structures (±0.05 eV/atom)

### BaCa
Space group P4/mmm (No. 123), 2 atoms in the conventional cell
Cell: a = 4.732 Å, c = 4.699 Å
Ba ×1 at 0.5000 0.5000 0.0000; neighbours 8 Ca at 4.09 Å, 6 Ba at 4.70–4.73 Å
Ca ×1 at 0.0000 0.0000 0.5000; neighbours 8 Ba at 4.09 Å
Volume 105.2 Å³ per formula unit, formation energy 0.019 eV/atom

### BaCa3
Space group R-3m (No. 166), 12 atoms in the conventional cell
Cell: a = 4.040 Å, c = 39.748 Å
Ba ×3 at 0.0000 0.0000 0.0000; neighbours 6 Ba at 4.04 Å, 6 Ca at 4.17 Å
Ca ×6 at 0.0000 0.0000 0.2462; neighbours 9 Ca at 3.93–4.04 Å, 3 Ba at 4.17 Å
Ca ×3 at 0.3333 0.6667 0.1667; neighbours 12 Ca at 3.93–4.04 Å
Volume 187.2 Å³ per formula unit, formation energy 0.033 eV/atom
Same arrangement of atoms: VNi3, CoPt3, MoPd3, Co3Pt

### BaCa
Space group P4/mmm (No. 123), 2 atoms in the conventional cell
Cell: a = 4.436 Å, c = 5.347 Å
Ba ×1 at 0.5000 0.5000 0.0000; neighbours 8 Ca at 4.12 Å, 6 Ba at 4.44–5.35 Å
Ca ×1 at 0.0000 0.0000 0.5000; neighbours 8 Ba at 4.12 Å
Volume 105.2 Å³ per formula unit, formation energy 0.022 eV/atom